## Crystal structures of Mg3In (calculated, ±3 kJ/mol)

A) R-3m, 88.4 Å³ per formula unit, energy above the lowest 0.0 kJ/mol
   Mg: 4 In at 3.12–3.15 Å, 8 Mg at 3.14–3.16 Å
   Mg: 8 Mg at 3.14 Å, 4 In at 3.15–3.18 Å
   In: 12 Mg at 3.13–3.17 Å
   In: 12 Mg at 3.12–3.18 Å
B) P6_3/mmc, 88.4 Å³ per formula unit, energy above the lowest 1.5 kJ/mol
   Mg: 4 In at 3.14 Å, 8 Mg at 3.15 Å
   In: 12 Mg at 3.14 Å
C) Pm-3m, 88.6 Å³ per formula unit, energy above the lowest 0.6 kJ/mol
   Mg: 8 Mg at 3.15 Å, 4 In at 3.15 Å
   In: 12 Mg at 3.15 Å
D) C2/m, 89.6 Å³ per formula unit, energy above the lowest 8.1 kJ/mol
   Mg: 8 Mg at 3.12–3.23 Å, 4 In at 3.13–3.19 Å
   Mg: 9 Mg at 3.12–3.24 Å, 3 In at 3.14 Å
   In: 11 Mg at 3.13–3.19 Å, 1 In at 3.37 Å

---

## Crystal structures of Mg3Ir

a) P6_3cm, 72.8 Å³ per formula unit, relative energy 0.0 kJ/mol; a = 7.840 Å, c = 8.200 Å
   Mg (0.373, 0.000, 0.912): 4 Ir at 2.72–3.10 Å, 9 Mg at 2.88–3.40 Å
   Mg (0.333, 0.667, 0.697): 3 Ir at 2.66 Å, 9 Mg at 3.00–3.40 Å
   Mg (0.000, 0.000, 0.808): 3 Ir at 2.63 Å, 9 Mg at 2.96–3.11 Å
   Mg (0.715, 0.000, 0.071): 4 Ir at 2.72–3.34 Å, 8 Mg at 2.88–3.11 Å
   Ir (0.328, 0.328, 0.741): 11 Mg at 2.63–3.34 Å

b) P6_3/mmc, 73.2 Å³ per formula unit, relative energy 7.1 kJ/mol; a = 4.541 Å, c = 8.198 Å
   Mg (0.000, 0.000, 0.250): 3 Ir at 2.62 Å, 6 Mg at 2.98 Å
   Mg (0.333, 0.667, 0.578): 4 Ir at 2.69–2.98 Å, 7 Mg at 2.82–2.98 Å
   Ir (0.333, 0.667, 0.250): 11 Mg at 2.62–2.98 Å

---

## Crystal structures of Mg3La (±7 meV/atom)

A) Fm-3m, 104.1 Å³ per formula unit, relative energy 0 meV/atom
   La: 14 Mg at 3.23–3.73 Å
   Mg: 8 Mg at 3.23 Å, 6 La at 3.73 Å
   Mg: 4 La at 3.23 Å, 4 Mg at 3.23 Å
B) P6_3/mmc, 108.4 Å³ per formula unit, relative energy 37 meV/atom
   La: 12 Mg at 3.34–3.46 Å, 6 La at 4.77 Å
   Mg: 6 Mg at 3.25–3.32 Å, 4 La at 3.34–3.46 Å
C) Pm-3m, 111.1 Å³ per formula unit, relative energy 86 meV/atom
   La: 12 Mg at 3.40 Å, 6 La at 4.81 Å
   Mg: 4 La at 3.40 Å, 8 Mg at 3.40 Å

---

## Crystal structures of Mg3MnO4 (±5 kJ/mol)

a) I4/mmm, 77.2 Å³ per formula unit, relative energy 0.0 kJ/mol
   Mg: 6 O at 2.06–2.13 Å
   Mg: 6 O at 2.13 Å
   Mn: 6 O at 2.13–2.20 Å
   O: 4 Mg at 2.13 Å, 2 Mn at 2.13 Å
   O: 5 Mg at 2.06–2.13 Å, 1 Mn at 2.20 Å

b) Pm-3m, 77.3 Å³ per formula unit, relative energy 5.1 kJ/mol
   Mg: 6 O at 2.13 Å
   Mn: 6 O at 2.13 Å
   O: 4 Mg at 2.13 Å, 2 Mn at 2.13 Å
   O: 6 Mg at 2.13 Å

---

## Crystal structures of Mg3Mo (±0.6 kcal/mol)

A) Pm-3m, 73.2 Å³ per formula unit, energy above the lowest 0.0 kcal/mol
   Mg: 4 Mo at 2.96 Å, 8 Mg at 2.96 Å
   Mo: 12 Mg at 2.96 Å
B) Pmm2, 75.6 Å³ per formula unit, energy above the lowest 4.7 kcal/mol
   Mg: 8 Mg at 2.87–3.06 Å, 4 Mo at 3.05 Å
   Mg: 8 Mg at 2.86–3.25 Å, 4 Mo at 2.98 Å
   Mg: 10 Mg at 2.86–3.25 Å, 2 Mo at 2.89 Å
   Mo: 2 Mo at 2.87 Å, 10 Mg at 2.89–3.06 Å

---

## Crystal structures of Mg3MoN4 (±1.2 kcal/mol)

1) C2/m, 96.9 Å³ per formula unit, relative energy 4.6 kcal/mol; a = 9.058 Å, b = 7.109 Å, c = 6.017 Å, β = 90.5 °
   Mg: 5 N at 2.05–2.37 Å
   Mo: 4 N at 1.84–1.88 Å
   N: 1 Mo at 1.84–1.88 Å, 3 to 4 Mg at 2.05–2.37 Å

2) Pmn2_1, 101.9 Å³ per formula unit, relative energy 0.0 kcal/mol; a = 6.715 Å, b = 5.806 Å, c = 5.227 Å
   Mg: 4 N at 2.06–2.11 Å
   Mo: 4 N at 1.84–1.87 Å
   N: 1 Mo at 1.84–1.87 Å, 3 Mg at 2.06–2.11 Å

3) P31c, 105.8 Å³ per formula unit, relative energy 41.7 kcal/mol; a = 15.787 Å, c = 8.821 Å
   Mg: 3 to 5 N at 1.97–2.54 Å
   Mo: 4 N at 1.80–1.93 Å
   N: 1 Mo at 1.80–1.93 Å, 2 to 4 Mg at 1.97–2.54 Å